# Crystal structures (computed, ±0.05 eV per atom)

HfZrRh2
Space group Fm-3m (No. 225), 16 atoms in the conventional cell
Cell: a = 6.499 Å
Hf ×4 at 0.5000 0.5000 0.0000
Zr ×4 at 0.0000 0.0000 0.5000
Rh ×8 at 0.7500 0.7500 0.7500
Volume 68.6 Å³ per formula unit, formation energy -3.31 eV per formula unit

---

HfRu
Space group Pm-3m (No. 221), 2 atoms in the conventional cell
Cell: a = 3.218 Å
Hf ×1 at 0.0000 0.0000 0.0000
Ru ×1 at 0.5000 0.5000 0.5000
Volume 33.3 Å³ per formula unit, formation energy -1.69 eV per formula unit

---

ScHfRu2
Space group Fm-3m (No. 225), 16 atoms in the conventional cell
Cell: a = 6.393 Å
Hf ×4 at 0.5000 0.0000 0.5000
Sc ×4 at 0.0000 0.0000 0.5000
Ru ×8 at 0.2500 0.2500 0.7500
Volume 65.3 Å³ per formula unit, formation energy -2.92 eV per formula unit

---

HfRuSi
Space group P-62m (No. 189), 9 atoms in the conventional cell
Cell: a = 6.615 Å, c = 3.651 Å
Hf ×3 at 0.0000 0.4146 0.0000
Si ×2 at 0.3333 0.6667 0.5000
Si ×1 at 0.0000 0.0000 0.0000
Ru ×3 at 0.0000 0.7546 0.5000
Volume 46.1 Å³ per formula unit, formation energy -2.91 eV per formula unit

---

HfRu2Si
Space group Fm-3m (No. 225), 16 atoms in the conventional cell
Cell: a = 6.126 Å
Hf ×4 at 0.5000 0.5000 0.5000
Si ×4 at 0.0000 0.0000 0.0000
Ru ×8 at 0.2500 0.2500 0.2500
Volume 57.5 Å³ per formula unit, formation energy -3.22 eV per formula unit

---

HfRuSi
Space group Ima2 (No. 46), 36 atoms in the conventional cell
Cell: a = 7.296 Å, b = 11.413 Å, c = 6.634 Å
Hf ×4 at 0.2500 0.7182 0.0245
Hf ×4 at 0.2500 0.9970 0.1646
Hf ×4 at 0.7500 0.8020 0.5453
Si ×4 at 0.2500 0.5227 0.2546
Si ×8 at 0.5053 0.8324 0.2447
Ru ×4 at 0.5000 0.0000 0.5011
Ru ×8 at 0.5258 0.6235 0.3704
Volume 46.0 Å³ per formula unit, formation energy -2.93 eV per formula unit